Polymorphs of Al3C4P3NO13 (calculated, machine-learned potential, ±7 meV/atom)

a) P2_1/c, 321.8 Å³ per formula unit, relative energy 68 meV/atom
   Al: 4 to 5 O at 1.72–1.93 Å
   P: 4 O at 1.51–1.55 Å
   C: 1 to 2 C at 1.23–1.33 Å, 0 to 1 N at 1.16–1.29 Å
   N: 2 C at 1.16–1.29 Å
   O: 0 to 1 P at 1.51–1.55 Å, 1 to 2 Al at 1.72–1.93 Å
b) P1, 353.8 Å³ per formula unit, relative energy 0 meV/atom
   Al: 4 O at 1.71–1.91 Å, 0 to 2 C at 2.08–2.14 Å
   P: 4 O at 1.49–1.54 Å
   C: 0 to 1 O at 1.14 Å, 1 C at 1.26–1.36 Å, 0 to 1 Al at 2.08–2.14 Å, 0 to 1 N at 1.23–1.26 Å
   N: 2 C at 1.23–1.26 Å
   O: 0 to 1 C at 1.14 Å, 0 to 1 P at 1.49–1.54 Å, 0 to 1 Al at 1.71–1.91 Å